Crystal structure (computed, ±5 kJ/mol per atom)

LiGe3
Space group I4/mmm (No. 139), 8 atoms in the conventional cell
Cell: a = 4.008 Å, c = 8.592 Å
Li ×2 at 0.0000 0.0000 0.0000; neighbours 12 Ge at 2.83–2.94 Å
Ge ×4 at 0.0000 0.5000 0.2500; neighbours 4 Ge at 2.83 Å, 4 Li at 2.94 Å
Ge ×2 at 0.0000 0.0000 0.5000; neighbours 4 Li at 2.83 Å
Volume 69.0 Å³ per formula unit, formation energy 34 kJ/mol